Relaxed crystal structures (computed, ±5 kJ/mol per atom)

### Fe2Ti4O
Space group Fd-3m (No. 227), 112 atoms in the conventional cell, origin choice 2
Cell: a = 11.255 Å
Ti ×48 at 0.6250 0.9373 0.1250
Ti ×16 at 0.5000 0.5000 0.0000
Fe ×32 at 0.7902 0.2902 0.2902
O ×16 at 0.5000 0.0000 0.0000
Volume 89.1 Å³ per formula unit, formation energy −672 kJ/mol

### TaCo
Space group Pm-3m (No. 221), 2 atoms in the conventional cell
Cell: a = 3.065 Å
Ta ×1 at 0.5000 0.5000 0.5000
Co ×1 at 0.0000 0.0000 0.0000
Volume 28.8 Å³ per formula unit, formation energy −28 kJ/mol

### SmZnSi
Space group P-6m2 (No. 187), 3 atoms in the conventional cell
Cell: a = 4.137 Å, c = 4.115 Å
Sm ×1 at 0.6667 0.3333 0.5000
Zn ×1 at 0.0000 0.0000 0.0000
Si ×1 at 0.3333 0.6667 0.0000
Volume 61.0 Å³ per formula unit, formation energy −195 kJ/mol

### CaP
Space group P-62m (No. 189), 12 atoms in the conventional cell
Cell: a = 7.603 Å, c = 5.703 Å
Ca ×3 at 0.0000 0.6429 0.0000
Ca ×3 at 0.0000 0.3087 0.5000
P ×4 at 0.6667 0.3333 0.7026
P ×2 at 0.0000 0.0000 0.1978
Volume 47.6 Å³ per formula unit, formation energy −233 kJ/mol

* * *

Relaxed crystal structures (±1.2 kcal/mol per atom)

### Zn4P6N12S
Space group I-43m (No. 217), 46 atoms in the conventional cell
Cell: a = 8.167 Å
Zn ×8 at 0.6662 0.3338 0.6662; neighbours 3 N at 2.02 Å, 1 S at 2.35 Å
P ×12 at 0.5000 0.0000 0.7500; neighbours 4 N at 1.63 Å
S ×2 at 0.5000 0.5000 0.5000; neighbours 4 Zn at 2.35 Å
N ×24 at 0.8598 0.1402 0.4107; neighbours 2 P at 1.63 Å, 1 Zn at 2.02 Å
Volume 272.3 Å³ per formula unit, formation energy -343 kcal/mol
Same arrangement of atoms: Cd4Al6SO12, Ca4Al6SO12, Cd4P6N12S, Mg4P6N12S

---

### NaPrCr4O12
Space group P1 (No. 1), 18 atoms in the conventional cell
Cell: a = 4.894 Å, b = 4.936 Å, c = 10.277 Å, α = 87.70 °, β = 86.48 °, γ = 85.98 °
Na ×1 at 0.4402 0.4319 0.4424; neighbours 5 O at 2.30–2.46 Å
Pr ×1 at 0.9511 0.9742 0.9373; neighbours 9 O at 2.29–2.74 Å
Cr ×1 at 0.0346 0.5318 0.2025; neighbours 5 O at 1.58–1.98 Å
Cr ×1 at 0.9823 0.4878 0.7197; neighbours 5 O at 1.58–1.87 Å
Cr ×1 at 0.4739 0.9623 0.1771; neighbours 4 O at 1.67–1.74 Å
Cr ×1 at 0.4801 0.9848 0.7193; neighbours 5 O at 1.58–1.87 Å
O ×1 at 0.8457 0.4039 0.3163; neighbours 1 Cr at 1.58 Å, 1 Na at 2.30 Å
O ×1 at 0.7632 0.1959 0.7601; neighbours 2 Cr at 1.87 Å, 1 Pr at 2.29 Å
O ×1 at 0.1885 0.7718 0.7636; neighbours 2 Cr at 1.86 Å, 1 Pr at 2.29 Å
O ×1 at 0.2958 0.7387 0.2740; neighbours 2 Cr at 1.71–1.89 Å, 1 Na at 2.36 Å
O ×1 at 0.3539 0.2686 0.2264; neighbours 2 Cr at 1.67–1.98 Å, 1 Na at 2.46 Å
O ×1 at 0.2498 0.2595 0.7922; neighbours 2 Cr at 1.84 Å, 1 Pr at 2.49 Å
O ×1 at 0.6961 0.7030 0.7940; neighbours 2 Cr at 1.84 Å, 1 Pr at 2.48 Å
O ×1 at 0.8256 0.8865 0.1800; neighbours 2 Cr at 1.74–1.98 Å, 1 Pr at 2.56 Å
O ×1 at 0.0084 0.5028 0.5660; neighbours 1 Cr at 1.58 Å, 1 Na at 2.41 Å
O ×1 at 0.9938 0.4579 0.0459; neighbours 1 Cr at 1.69 Å, 2 Pr at 2.70–2.74 Å
O ×1 at 0.4954 0.9956 0.5650; neighbours 1 Cr at 1.58 Å, 1 Na at 2.46 Å
O ×1 at 0.4216 0.9431 0.0183; neighbours 1 Cr at 1.67 Å, 2 Pr at 2.49–2.69 Å
Volume 247.0 Å³ per formula unit, formation energy -832 kcal/mol

---

### YbNdPd2
Space group Fm-3m (No. 225), 16 atoms in the conventional cell
Cell: a = 7.018 Å
Yb ×4 at 0.0000 0.0000 0.5000; neighbours 8 Pd at 3.04 Å, 6 Nd at 3.51 Å
Nd ×4 at 0.0000 0.0000 0.0000; neighbours 8 Pd at 3.04 Å, 6 Yb at 3.51 Å, 12 Nd at 4.96 Å
Pd ×8 at 0.7500 0.7500 0.7500; neighbours 4 Yb at 3.04 Å, 4 Nd at 3.04 Å
Volume 86.4 Å³ per formula unit, formation energy -73 kcal/mol
Same arrangement of atoms: Li2HoTl, Be2ScPt, LiCeZn2, MgHoZn2

---

### Gd5Ru19P12
Space group P-62m (No. 189), 36 atoms in the conventional cell
Cell: a = 12.459 Å, c = 3.947 Å
Gd ×3 at 0.1843 0.1843 0.5000; neighbours 10 Ru at 3.03–3.33 Å, 8 P at 3.03–3.74 Å, 4 Gd at 3.95–3.98 Å
Gd ×2 at 0.3333 0.6667 0.0000; neighbours 6 P at 2.96 Å, 12 Ru at 3.11–3.66 Å, 2 Gd at 3.95 Å
P ×3 at 0.8151 0.8151 0.0000; neighbours 5 Ru at 2.30–2.36 Å, 4 Gd at 3.03 Å
P ×6 at 0.1709 0.4778 0.5000; neighbours 7 Ru at 2.29–2.78 Å, 3 Gd at 2.96–3.74 Å
P ×3 at 0.3729 0.3729 0.0000; neighbours 7 Ru at 2.27–2.49 Å, 2 Gd at 3.07 Å
Ru ×3 at 0.5554 0.5554 0.0000; neighbours 5 P at 2.27–2.78 Å, 8 Ru at 2.80–2.87 Å, 2 Gd at 3.66 Å
Ru ×3 at 0.7160 0.7160 0.5000; neighbours 4 P at 2.29–2.33 Å, 6 Ru at 2.80 Å, 2 Gd at 3.11 Å
Ru ×6 at 0.1844 0.3783 0.0000; neighbours 4 P at 2.36–2.38 Å, 5 Ru at 2.79 Å, 3 Gd at 3.11 Å
Ru ×6 at 0.3658 0.4909 0.5000; neighbours 4 P at 2.29–2.49 Å, 5 Ru at 2.70–2.87 Å, 3 Gd at 3.12–3.33 Å
Ru ×1 at 0.0000 0.0000 0.0000; neighbours 3 P at 2.30 Å, 6 Gd at 3.03 Å
Volume 530.6 Å³ per formula unit, formation energy -714 kcal/mol
Same arrangement of atoms: Sm5Ru19P12, Pr5Ru19P12, Y5Co19P12, Nd5Ru19P12